Lowest-energy products of mixtures of solids, 0 K (calculated, machine-learned potential)

YbF3 + SmF3: no products of lower energy found
2 CrTe3 + 3 PdTe ⟶ Cr2Te3 + 3 PdTe2   -87 ± 40 kJ/mol
MnS + Tb2S3: no products of lower energy found
Lu2Te3 + GeTe: no products of lower energy found
Bi2S3 + US3: no products of lower energy found
Rb2O + Mg ⟶ 2 Rb + MgO   -280 ± 8 kJ/mol
5 As2O3 + 9 Li2O ⟶ 4 As + 6 Li3AsO4   -1507 ± 80 kJ/mol
CaO + Ag: no products of lower energy found
2 CeS2 + 3 ThS2 ⟶ Th2S5 + Ce2ThS5   -5 ± 30 kJ/mol
PbF2 + CoF2: no products of lower energy found

YbF3 + V: no products of lower energy found

CoBr2 + SmBr3: no products of lower energy found

BF3 + Ir: no products of lower energy found

GeS2 + 2 Zn -> Ge + 2 ZnS
Formation energies (kJ/mol): GeS2 -128; Zn 0; Ge 0; ZnS -202.
ΔE = 1×(0) + 2×(-202) − 1×(-128) − 2×(0) = -276 ± 16 kJ/mol

Yb–F compounds (±0.7 kcal/mol per atom of the compound)

compound  F per Yb  formation energy per Yb (kcal/mol)  formation energy per F (kcal/mol)
YbF2      2.00      −273                                −137
YbF3      3.00      −391                                −130

2 YbF2 + F2 → 2 YbF3: −236 ± 4 kcal/mol, or −118 per F